## Relaxed crystal structures (calculated, machine-learned potential, ±1.2 kcal/mol per atom)

### YNi4B
Space group P6/mmm (No. 191), 12 atoms in the conventional cell
Cell: a = 4.962 Å, c = 6.942 Å
Y ×1 at 0.0000 0.0000 0.5000; neighbours 6 B at 2.86 Å, 12 Ni at 2.87 Å, 2 Y at 3.47 Å
Y ×1 at 0.0000 0.0000 0.0000; neighbours 18 Ni at 2.86–3.20 Å, 2 Y at 3.47 Å
Ni ×2 at 0.3333 0.6667 0.0000; neighbours 9 Ni at 2.48–2.86 Å, 3 Y at 2.86 Å
Ni ×6 at 0.5000 0.0000 0.2914; neighbours 2 B at 2.04 Å, 7 Ni at 2.48–2.90 Å, 4 Y at 2.87–3.20 Å
B ×2 at 0.6667 0.3333 0.5000; neighbours 6 Ni at 2.04 Å, 3 Y at 2.86 Å
Volume 74.0 Å³ per formula unit, formation energy -66 kcal/mol

### Yb3Ni7B2
Space group P-6m2 (No. 187), 12 atoms in the conventional cell
Cell: a = 5.126 Å, c = 7.102 Å
Yb ×1 at 0.3333 0.6667 0.0000; neighbours 5 Yb at 2.96–3.55 Å, 15 Ni at 2.96–3.37 Å
Yb ×1 at 0.3333 0.6667 0.5000; neighbours 12 Ni at 2.90 Å, 6 B at 2.96 Å, 8 Yb at 3.55–4.62 Å
Yb ×1 at 0.6667 0.3333 0.0000; neighbours 9 Ni at 2.66–2.96 Å, 9 Yb at 2.96–4.62 Å
Ni ×6 at 0.3252 0.1626 0.6919; neighbours 2 B at 1.99–2.04 Å, 6 Ni at 2.50–2.73 Å, 5 Yb at 2.66–3.37 Å
Ni ×1 at 0.0000 0.0000 0.0000; neighbours 6 Ni at 2.62 Å, 6 Yb at 2.96 Å
B ×1 at 0.6667 0.3333 0.5000; neighbours 6 Ni at 2.04 Å, 3 Yb at 2.96 Å
B ×1 at 0.0000 0.0000 0.5000; neighbours 6 Ni at 1.99 Å, 3 Yb at 2.96 Å
Volume 161.6 Å³ per formula unit, formation energy -79 kcal/mol

### Yb2Ni3B6
Space group Cmmm (No. 65), 22 atoms in the conventional cell
Cell: a = 7.613 Å, b = 8.605 Å, c = 3.424 Å
Yb ×4 at 0.0000 0.2229 0.0000; neighbours 12 B at 2.71 Å, 6 Ni at 2.84–2.94 Å, 5 Yb at 3.42–3.84 Å
Ni ×4 at 0.2751 0.0000 0.0000; neighbours 6 B at 2.11–2.15 Å, 2 Ni at 2.42 Å, 4 Yb at 2.84–2.94 Å
Ni ×2 at 0.0000 0.5000 0.5000; neighbours 4 B at 2.21 Å, 4 Ni at 2.42 Å, 4 Yb at 2.94 Å
B ×4 at 0.1132 0.0000 0.5000; neighbours 3 B at 1.72 Å, 2 Ni at 2.11 Å, 4 Yb at 2.71 Å
B ×8 at 0.2647 0.1509 0.5000; neighbours 2 B at 1.72–1.74 Å, 3 Ni at 2.15–2.21 Å, 4 Yb at 2.71 Å
Volume 112.1 Å³ per formula unit, formation energy -122 kcal/mol

### Yb4NiB13
Space group P4/mnc (No. 128), 36 atoms in the conventional cell
Cell: a = 7.216 Å, c = 6.743 Å
Yb ×8 at 0.6847 0.1794 0.5000; neighbours 15 B at 2.50–2.87 Å, 1 Ni at 2.67 Å, 7 Yb at 3.37–3.78 Å
Ni ×2 at 0.5000 0.5000 0.5000; neighbours 8 B at 2.15 Å, 4 Yb at 2.67 Å
B ×2 at 0.5000 0.5000 0.0000; neighbours 4 Yb at 2.62 Å
B ×8 at 0.9092 0.4092 0.2500; neighbours 3 B at 1.76–1.85 Å, 6 Yb at 2.67–2.87 Å
B ×16 at 0.5397 0.6713 0.2434; neighbours 3 B at 1.76–1.79 Å, 1 Ni at 2.15 Å, 4 Yb at 2.50–2.67 Å
Volume 175.6 Å³ per formula unit, formation energy -168 kcal/mol

### Zr3Ni20B6
Space group Fm-3m (No. 225), 116 atoms in the conventional cell
Cell: a = 10.644 Å
Zr ×4 at 0.0000 0.5000 0.5000; neighbours 12 Ni at 2.60 Å, 6 B at 2.84 Å
Zr ×8 at 0.7500 0.7500 0.7500; neighbours 16 Ni at 2.51–2.91 Å
Ni ×32 at 0.3862 0.8862 0.1138; neighbours 3 B at 2.13 Å, 9 Ni at 2.42–2.65 Å, 1 Zr at 2.51 Å
Ni ×48 at 0.6724 0.6724 0.0000; neighbours 2 B at 2.09 Å, 9 Ni at 2.34–2.65 Å, 3 Zr at 2.60–2.91 Å
B ×24 at 0.0000 0.5000 0.2335; neighbours 8 Ni at 2.09–2.13 Å, 1 Zr at 2.84 Å
Volume 301.4 Å³ per formula unit, formation energy -289 kcal/mol

### Zr8Ni61B18
Space group P-3m1 (No. 164), 87 atoms in the conventional cell
Cell: a = 7.501 Å, c = 18.381 Å
Zr ×2 at 0.0000 0.0000 0.2485; neighbours 16 Ni at 2.50–2.92 Å
Zr ×2 at 0.3333 0.6667 0.9177; neighbours 16 Ni at 2.49–2.93 Å
Zr ×2 at 0.6667 0.3333 0.5835; neighbours 16 Ni at 2.50–2.91 Å
Zr ×2 at 0.3333 0.6667 0.6688; neighbours 12 Ni at 2.58–2.61 Å, 6 B at 2.81–2.85 Å
Ni ×12 at 0.0112 0.6779 0.3325; neighbours 2 B at 2.09 Å, 9 Ni at 2.33–2.66 Å, 3 Zr at 2.58–2.90 Å
Ni ×6 at 0.3394 0.3394 0.0000; neighbours 2 B at 2.08 Å, 10 Ni at 2.41–2.66 Å, 2 Zr at 2.90 Å
Ni ×6 at 0.7833 0.5666 0.2154; neighbours 2 B at 2.09 Å, 9 Ni at 2.37–2.63 Å, 3 Zr at 2.61–2.88 Å
Ni ×6 at 0.1114 0.2228 0.8896; neighbours 2 B at 2.08 Å, 10 Ni at 2.37–2.68 Å, 2 Zr at 2.92 Å
Ni ×6 at 0.4482 0.8964 0.5521; neighbours 2 B at 2.08 Å, 9 Ni at 2.34–2.65 Å, 3 Zr at 2.61–2.91 Å
Ni ×6 at 0.1817 0.3634 0.2037; neighbours 3 B at 2.11–2.13 Å, 9 Ni at 2.41–2.68 Å, 1 Zr at 2.50 Å
Ni ×6 at 0.5146 0.0292 0.8721; neighbours 3 B at 2.11 Å, 9 Ni at 2.41–2.68 Å, 1 Zr at 2.50 Å
Ni ×6 at 0.8484 0.6968 0.5381; neighbours 3 B at 2.13 Å, 9 Ni at 2.42–2.66 Å, 1 Zr at 2.50 Å
Ni ×2 at 0.3333 0.6667 0.0530; neighbours 3 B at 2.10 Å, 9 Ni at 2.41–2.66 Å, 1 Zr at 2.49 Å
Ni ×2 at 0.6667 0.3333 0.7199; neighbours 3 B at 2.14 Å, 9 Ni at 2.42–2.64 Å, 1 Zr at 2.51 Å
Ni ×2 at 0.0000 0.0000 0.3852; neighbours 3 B at 2.13 Å, 9 Ni at 2.42–2.64 Å, 1 Zr at 2.51 Å
Ni ×1 at 0.0000 0.0000 0.0000; neighbours 12 Ni at 2.49–2.55 Å
B ×6 at 0.4896 0.5104 0.2434; neighbours 8 Ni at 2.09–2.14 Å, 1 Zr at 2.81 Å
B ×6 at 0.8202 0.1798 0.9110; neighbours 8 Ni at 2.08–2.11 Å
B ×6 at 0.1556 0.8444 0.5783; neighbours 8 Ni at 2.08–2.14 Å, 1 Zr at 2.85 Å
Volume 895.7 Å³ per formula unit, formation energy -827 kcal/mol